# Relaxed crystal structures (computed, from a machine-learned potential, ±0.7 kcal/mol per atom)

### LiSe2O6
Space group Pc (No. 7), 18 atoms in the conventional cell
Cell: a = 5.438 Å, b = 7.286 Å, c = 8.433 Å, β = 127.66 °
Li ×2 at 0.4995 0.2973 0.5331; neighbours 5 O at 1.94–2.11 Å
Se ×2 at 0.7119 0.2592 0.2138; neighbours 4 O at 1.60–1.79 Å
Se ×2 at 0.1988 0.8628 0.2788; neighbours 3 O at 1.62–1.79 Å
O ×2 at 0.6702 0.2063 0.3816; neighbours 1 Se at 1.61 Å, 1 Li at 2.09 Å
O ×2 at 0.3625 0.7220 0.2190; neighbours 1 Se at 1.63 Å, 1 Li at 2.11 Å
O ×2 at 0.0603 0.2263 0.2858; neighbours 1 Se at 1.62 Å, 1 Li at 2.06 Å
O ×2 at 0.9348 0.7787 0.2914; neighbours 1 Se at 1.62 Å, 1 Li at 2.09 Å
O ×2 at 0.5420 0.4413 0.0869; neighbours 1 Se at 1.60 Å, 1 Li at 1.94 Å
O ×2 at 0.5004 0.9216 0.5348; neighbours 2 Se at 1.79 Å
Volume 132.2 Å³ per formula unit, formation energy -180 kcal/mol

### Li2SeO4
Space group P-1 (No. 2), 42 atoms in the conventional cell
Cell: a = 8.388 Å, b = 8.457 Å, c = 9.122 Å, α = 67.29 °, β = 68.86 °, γ = 69.48 °
Li ×2 at 0.7886 0.0465 0.6157; neighbours 4 O at 1.91–2.02 Å
Li ×2 at 0.6496 0.4628 0.0613; neighbours 4 O at 2.00–2.18 Å
Li ×2 at 0.6192 0.3467 0.3977; neighbours 4 O at 1.92–1.99 Å
Li ×2 at 0.0325 0.4687 0.8606; neighbours 4 O at 1.92–1.98 Å
Li ×2 at 0.7978 0.2254 0.8798; neighbours 4 O at 1.92–2.05 Å
Li ×2 at 0.4637 0.8680 0.8344; neighbours 6 O at 1.92–2.43 Å
Se ×2 at 0.5535 0.7337 0.1942; neighbours 4 O at 1.60–1.65 Å
Se ×2 at 0.7369 0.6415 0.6745; neighbours 3 O at 1.67–1.71 Å
Se ×2 at 0.9426 0.1437 0.1958; neighbours 4 O at 1.63 Å
O ×2 at 0.2740 0.1751 0.2901; neighbours 1 Se at 1.67 Å, 2 Li at 1.91–2.05 Å
O ×2 at 0.3997 0.7285 0.3676; neighbours 1 Se at 1.64 Å, 2 Li at 1.95–2.02 Å
O ×2 at 0.1896 0.5266 0.1674; neighbours 1 Se at 1.71 Å, 3 Li at 1.95–2.02 Å
O ×2 at 0.4811 0.3509 0.2632; neighbours 1 Se at 1.69 Å, 3 Li at 1.95–2.19 Å
O ×2 at 0.9751 0.6863 0.9190; neighbours 1 Se at 1.63 Å, 2 Li at 1.92–1.96 Å
O ×2 at 0.1625 0.8315 0.6217; neighbours 1 Se at 1.64 Å, 2 Li at 1.92–1.96 Å
O ×2 at 0.5517 0.9674 0.4474; neighbours 1 O at 1.20 Å, 1 Li at 2.43 Å
O ×2 at 0.8036 0.1439 0.1083; neighbours 1 Se at 1.63 Å, 2 Li at 1.94–2.14 Å
O ×2 at 0.7106 0.5501 0.2267; neighbours 1 Se at 1.65 Å, 3 Li at 1.98–2.18 Å
O ×2 at 0.5284 0.2821 0.9375; neighbours 1 Se at 1.65 Å, 3 Li at 1.99–2.15 Å
O ×2 at 0.0927 0.9576 0.2256; neighbours 1 Se at 1.63 Å, 2 Li at 1.92–2.02 Å
O ×2 at 0.6302 0.9047 0.1281; neighbours 1 Se at 1.60 Å, 1 Li at 1.92 Å
Volume 90.0 Å³ per formula unit, formation energy -255 kcal/mol

### Li2SeO4
Space group P1 (No. 1), 42 atoms in the conventional cell
Cell: a = 8.028 Å, b = 8.327 Å, c = 9.615 Å, α = 72.01 °, β = 68.60 °, γ = 63.77 °
Li ×1 at 0.8684 0.5187 0.6018; neighbours 4 O at 1.89–1.94 Å
Li ×1 at 0.1485 0.4813 0.3807; neighbours 4 O at 1.90–1.93 Å
Li ×1 at 0.7040 0.8367 0.0450; neighbours 4 O at 1.90–2.06 Å
Li ×1 at 0.1157 0.8021 0.4674; neighbours 4 O at 1.96–2.13 Å
Li ×1 at 0.0566 0.8187 0.8246; neighbours 5 O at 2.01–2.27 Å
Li ×1 at 0.8994 0.1921 0.5003; neighbours 5 O at 1.99–2.30 Å
Li ×1 at 0.4477 0.6189 0.7959; neighbours 4 O at 1.94–2.20 Å
Li ×1 at 0.8789 0.5076 0.9458; neighbours 4 O at 1.86–2.04 Å
Li ×1 at 0.9754 0.1774 0.1531; neighbours 4 O at 1.99–2.06 Å
Li ×1 at 0.3294 0.1606 0.9379; neighbours 5 O at 1.88–2.44 Å
Li ×1 at 0.5766 0.3709 0.1913; neighbours 4 O at 1.97–2.15 Å
Li ×1 at 0.1493 0.4846 0.0334; neighbours 4 O at 1.86–2.05 Å
Se ×1 at 0.2643 0.7631 0.0975; neighbours 4 O at 1.62–1.65 Å
Se ×1 at 0.7531 0.2322 0.8899; neighbours 4 O at 1.62–1.66 Å
Se ×1 at 0.2717 0.4628 0.6715; neighbours 3 O at 1.69 Å
Se ×1 at 0.3146 0.1284 0.2650; neighbours 4 O at 1.61–1.64 Å
Se ×1 at 0.7528 0.5295 0.3090; neighbours 3 O at 1.69 Å
Se ×1 at 0.7155 0.8666 0.7173; neighbours 4 O at 1.61–1.64 Å
O ×1 at 0.9136 0.4538 0.4115; neighbours 1 Se at 1.69 Å, 3 Li at 1.91–2.12 Å
O ×1 at 0.1393 0.7171 0.2712; neighbours 1 Se at 1.63 Å, 2 Li at 1.90–2.13 Å
O ×1 at 0.7561 0.3250 0.3067; neighbours 1 Se at 1.70 Å, 3 Li at 1.97–2.28 Å
O ×1 at 0.8712 0.5899 0.1278; neighbours 1 Se at 1.69 Å, 3 Li at 1.96–2.04 Å
O ×1 at 0.1072 0.5443 0.5709; neighbours 1 Se at 1.70 Å, 3 Li at 1.93–2.09 Å
O ×1 at 0.8412 0.7451 0.8415; neighbours 1 Se at 1.64 Å, 3 Li at 1.86–2.06 Å
O ×1 at 0.8531 0.9499 0.5678; neighbours 1 Se at 1.63 Å, 2 Li at 1.96–2.07 Å
O ×1 at 0.2871 0.1036 0.6183; neighbours 1 O at 1.20 Å
O ×1 at 0.5103 0.9683 0.1989; neighbours 1 Se at 1.61 Å, 1 Li at 1.90 Å
O ×1 at 0.1980 0.9819 0.0496; neighbours 1 Se at 1.62 Å, 2 Li at 1.99–2.01 Å
O ×1 at 0.2266 0.0036 0.7247; neighbours 1 O at 1.20 Å, 1 Li at 2.27 Å
O ×1 at 0.5208 0.3339 0.9114; neighbours 1 Se at 1.63 Å, 2 Li at 2.20–2.44 Å
O ×1 at 0.8604 0.2906 0.7134; neighbours 1 Se at 1.63 Å, 2 Li at 1.89–2.30 Å
O ×1 at 0.1706 0.0427 0.4064; neighbours 1 Se at 1.64 Å, 2 Li at 1.99–2.10 Å
O ×1 at 0.3661 0.2746 0.3082; neighbours 1 Se at 1.64 Å, 2 Li at 1.92–2.00 Å
O ×1 at 0.2223 0.6902 0.9766; neighbours 1 Se at 1.65 Å, 3 Li at 1.91–2.06 Å
O ×1 at 0.8006 0.3043 0.0084; neighbours 1 Se at 1.66 Å, 3 Li at 1.91–2.06 Å
O ×1 at 0.6515 0.7262 0.6790; neighbours 1 Se at 1.64 Å, 2 Li at 1.94–2.02 Å
O ×1 at 0.1947 0.2465 0.1367; neighbours 1 Se at 1.64 Å, 3 Li at 1.86–2.02 Å
O ×1 at 0.8324 0.0124 0.9332; neighbours 1 Se at 1.62 Å, 2 Li at 1.98–2.01 Å
O ×1 at 0.1549 0.3986 0.8527; neighbours 1 Se at 1.70 Å, 3 Li at 1.95–2.05 Å
O ×1 at 0.2749 0.6615 0.6786; neighbours 1 Se at 1.69 Å, 2 Li at 1.94–2.02 Å
O ×1 at 0.4934 0.6542 0.0883; neighbours 1 Se at 1.63 Å, 1 Li at 2.15 Å
O ×1 at 0.5320 0.0298 0.7910; neighbours 1 Se at 1.61 Å, 1 Li at 1.88 Å
Volume 88.1 Å³ per formula unit, formation energy -255 kcal/mol

### Li2SeO4
Space group R-3 (No. 148), 126 atoms in the conventional cell
Cell: a = 13.873 Å, c = 9.268 Å
Li ×18 at 0.1922 0.2118 0.9153; neighbours 4 O at 1.92–1.97 Å
Li ×18 at 0.8581 0.5413 0.9189; neighbours 4 O at 1.92–1.95 Å
Se ×18 at 0.8648 0.5461 0.5836; neighbours 4 O at 1.63 Å
O ×18 at 0.4579 0.2548 0.7295; neighbours 1 Se at 1.63 Å, 2 Li at 1.93–1.95 Å
O ×18 at 0.4515 0.2289 0.0833; neighbours 1 Se at 1.63 Å, 2 Li at 1.92 Å
O ×18 at 0.6794 0.6756 0.7514; neighbours 1 Se at 1.63 Å, 2 Li at 1.92–1.94 Å
O ×18 at 0.9190 0.1285 0.8937; neighbours 1 Se at 1.63 Å, 2 Li at 1.96–1.97 Å
Volume 85.8 Å³ per formula unit, formation energy -272 kcal/mol

### LiTiSe2O2
Space group P-3m1 (No. 164), 6 atoms in the conventional cell
Cell: a = 3.425 Å, c = 9.089 Å
Li ×1 at 0.0000 0.0000 0.0000; neighbours 6 O at 2.07 Å
Ti ×1 at 0.0000 0.0000 0.5000; neighbours 6 Se at 2.53 Å
Se ×2 at 0.6667 0.3333 0.3265; neighbours 3 Ti at 2.53 Å
O ×2 at 0.6667 0.3333 0.9337; neighbours 3 Li at 2.07 Å
Volume 92.3 Å³ per formula unit, formation energy -82 kcal/mol

### LiZr2Se2O2
Space group Pmm2 (No. 25), 7 atoms in the conventional cell
Cell: a = 3.386 Å, b = 4.048 Å, c = 9.206 Å
Li ×1 at 0.5000 0.0000 0.6810; neighbours 1 O at 1.89 Å, 2 Se at 2.39 Å
Zr ×1 at 0.0000 0.0000 0.0040; neighbours 4 O at 2.01–2.10 Å, 1 Se at 2.84 Å
Zr ×1 at 0.5000 0.5000 0.2476; neighbours 2 O at 2.39 Å, 5 Se at 2.70–2.73 Å
Se ×1 at 0.0000 0.0000 0.3121; neighbours 5 Zr at 2.70–2.84 Å
Se ×1 at 0.5000 0.5000 0.5439; neighbours 2 Li at 2.39 Å, 1 Zr at 2.73 Å
O ×1 at 0.5000 0.0000 0.8863; neighbours 1 Li at 1.89 Å, 2 Zr at 2.01 Å
O ×1 at 0.0000 0.5000 0.0649; neighbours 4 Zr at 2.10–2.39 Å
Volume 126.2 Å³ per formula unit, formation energy -336 kcal/mol

### LiZr2Se2O2
Space group I4/mmm (No. 139), 14 atoms in the conventional cell
Cell: a = 3.576 Å, c = 16.322 Å
Li ×2 at 0.5000 0.5000 0.0000; neighbours 4 O at 1.79 Å, 2 Se at 2.72 Å
Zr ×4 at 0.5000 0.5000 0.5858; neighbours 4 O at 2.27 Å, 4 Se at 2.85 Å
Se ×4 at 0.5000 0.5000 0.8331; neighbours 1 Li at 2.72 Å, 4 Zr at 2.85 Å
O ×4 at 0.5000 0.0000 0.0000; neighbours 2 Li at 1.79 Å, 4 Zr at 2.27 Å
Volume 104.4 Å³ per formula unit, formation energy -361 kcal/mol

### Li6Si2O7
Space group P-42_1m (No. 113), 30 atoms in the conventional cell
Cell: a = 7.663 Å, c = 4.817 Å
Li ×8 at 0.1361 0.9175 0.7031; neighbours 4 O at 1.90–2.01 Å
Li ×4 at 0.3893 0.1107 0.6849; neighbours 5 O at 2.01–2.27 Å
Si ×4 at 0.1442 0.3558 0.8211; neighbours 4 O at 1.61–1.70 Å
O ×8 at 0.6635 0.5983 0.7101; neighbours 1 Si at 1.61 Å, 4 Li at 1.90–2.27 Å
O ×4 at 0.1308 0.3692 0.1558; neighbours 1 Si at 1.62 Å, 4 Li at 1.95–2.01 Å
O ×2 at 0.0000 0.5000 0.6839; neighbours 2 Si at 1.70 Å, 2 Li at 2.14 Å
Volume 141.4 Å³ per formula unit, formation energy -946 kcal/mol

### LiSi5O10
Space group Pmm2 (No. 25), 16 atoms in the conventional cell
Cell: a = 6.943 Å, b = 6.943 Å, c = 5.855 Å
Li ×1; neighbours 2 O at 1.95 Å
Si ×2; neighbours 4 O at 1.61–1.63 Å
Si ×2; neighbours 4 O at 1.59–1.62 Å
Si ×1; neighbours 4 O at 1.63–1.85 Å
O ×2; neighbours 2 Si at 1.63–1.85 Å, 1 Li at 1.95 Å
O ×2; neighbours 2 Si at 1.60–1.63 Å
O ×4; neighbours 2 Si at 1.62 Å
O ×1; neighbours 2 Si at 1.61 Å
O ×1; neighbours 2 Si at 1.59 Å
Volume 282.2 Å³ per formula unit, formation energy −1051 kcal/mol

---

### Li4SiO4
Space group P2_1/m (No. 11), 126 atoms in the conventional cell
Cell: a = 11.426 Å, b = 6.053 Å, c = 16.611 Å, β = 99.23 °
Li ×2; neighbours 4 O at 1.91–2.17 Å
Li ×4; neighbours 4 O at 1.88–1.98 Å
Li ×4; neighbours 4 O at 1.89–1.98 Å
Li ×4; neighbours 5 O at 2.00–2.14 Å
Li ×4; neighbours 5 O at 2.01–2.28 Å
Li ×2; neighbours 5 O at 2.12–2.17 Å
Li ×4; neighbours 4 O at 1.92–1.94 Å
Li ×2; neighbours 4 O at 1.91–2.01 Å
Li ×4; neighbours 4 O at 1.89–1.99 Å
Li ×4; neighbours 4 O at 1.86–2.01 Å
Li ×4; neighbours 4 O at 1.90–1.96 Å
Li ×2; neighbours 5 O at 2.15–2.16 Å
Li ×2; neighbours 6 O at 2.11–2.46 Å
Li ×4; neighbours 4 O at 1.90–1.97 Å
Li ×2; neighbours 4 O at 1.94–2.04 Å
Li ×2; neighbours 4 O at 1.89–1.97 Å
Li ×2; neighbours 4 O at 1.92–2.03 Å
Li ×2; neighbours 4 O at 1.93–2.05 Å
Li ×2; neighbours 3 O at 1.90–2.01 Å
Si ×2; neighbours 4 O at 1.62–1.67 Å
Si ×2; neighbours 4 O at 1.59–1.65 Å
Si ×2; neighbours 4 O at 1.61–1.67 Å
Si ×2; neighbours 4 O at 1.59–1.66 Å
Si ×2; neighbours 4 O at 1.62–1.68 Å
Si ×2; neighbours 4 O at 1.60–1.65 Å
Si ×2; neighbours 4 O at 1.62–1.67 Å
O ×2; neighbours 1 Si at 1.67 Å, 5 Li at 1.96–2.46 Å
O ×2; neighbours 1 Si at 1.60 Å, 3 Li at 1.90 Å
O ×2; neighbours 1 Si at 1.59 Å, 3 Li at 1.89–1.92 Å
O ×2; neighbours 1 Si at 1.62 Å, 4 Li at 1.89–2.05 Å
O ×4; neighbours 1 Si at 1.62 Å, 4 Li at 1.93–1.98 Å
O ×2; neighbours 1 Si at 1.67 Å, 4 Li at 1.90–2.02 Å
O ×2; neighbours 1 Si at 1.59 Å, 3 Li at 1.88 Å
O ×4; neighbours 1 Si at 1.63 Å, 4 Li at 1.90–2.00 Å
O ×4; neighbours 1 Si at 1.65 Å, 5 Li at 1.94–2.18 Å
O ×4; neighbours 1 Si at 1.66 Å, 5 Li at 1.92–2.16 Å
O ×4; neighbours 1 Si at 1.63 Å, 4 Li at 1.93–1.98 Å
O ×2; neighbours 1 Si at 1.64 Å, 5 Li at 1.95–2.13 Å
O ×4; neighbours 1 Si at 1.62 Å, 4 Li at 1.90–2.01 Å
O ×2; neighbours 1 Si at 1.67 Å, 4 Li at 1.89–2.12 Å
O ×2; neighbours 1 Si at 1.62 Å, 4 Li at 1.92–2.03 Å
O ×2; neighbours 1 Si at 1.62 Å, 5 Li at 1.97–2.17 Å
O ×4; neighbours 1 Si at 1.65 Å, 5 Li at 1.92–2.17 Å
O ×2; neighbours 1 Si at 1.61 Å, 3 Li at 1.86–1.93 Å
O ×2; neighbours 1 Si at 1.62 Å, 4 Li at 1.91–1.97 Å
O ×2; neighbours 1 Si at 1.65 Å, 5 Li at 1.94–2.16 Å
O ×2; neighbours 1 Si at 1.68 Å, 5 Li at 1.94–2.28 Å
Volume 81.0 Å³ per formula unit, formation energy −554 kcal/mol